Crystal structures (calculated, from a machine-learned potential, ±0.05 eV per atom)

NaNpCO5
Space group Pmn2_1 (No. 31), 16 atoms in the conventional cell
Cell: a = 4.863 Å, b = 4.386 Å, c = 10.498 Å
Na ×2 at 0.5000 0.7706 0.2480
Np ×2 at 0.5000 0.2615 0.5027
C ×2 at 0.5000 0.3520 0.9984
O ×4 at 0.2664 0.2253 0.9864
O ×2 at 0.0000 0.7505 0.1769
O ×2 at 0.5000 0.2709 0.3272
O ×2 at 0.0000 0.3579 0.5237
Volume 112.0 Å³ per formula unit, formation energy −19.82 eV per formula unit

Ti4AlGe7
Space group I-4m2 (No. 119), 24 atoms in the conventional cell
Cell: a = 3.672 Å, c = 28.194 Å
Ti ×4 at 0.5000 0.5000 0.3249
Ti ×4 at 0.5000 0.0000 0.0728
Al ×2 at 0.5000 0.0000 0.2500
Ge ×4 at 0.5000 0.5000 0.1599
Ge ×4 at 0.0000 0.5000 0.4047
Ge ×2 at 0.5000 0.5000 0.0000
Ge ×2 at 0.0000 0.5000 0.2500
Ge ×2 at 0.0000 0.0000 0.0000
Volume 190.1 Å³ per formula unit, formation energy −5.55 eV per formula unit

PrCo2Ge2
Space group I4/mmm (No. 139), 10 atoms in the conventional cell
Cell: a = 4.013 Å, c = 10.216 Å
Pr ×2 at 0.0000 0.0000 0.0000
Co ×4 at 0.0000 0.5000 0.7500
Ge ×4 at 0.5000 0.5000 0.8702
Volume 82.3 Å³ per formula unit, formation energy −3.46 eV per formula unit
Same arrangement of atoms: LaNi2P2, TmNi2Ge2, NpFe2Si2, NdFe2Si2

Sr5Cd2Sb5F
Space group Cmcm (No. 63), 52 atoms in the conventional cell
Cell: a = 4.733 Å, b = 22.022 Å, c = 14.680 Å
Sr ×4 at 0.0000 0.1008 0.2500
Sr ×4 at 0.5000 0.4030 0.2500
Sr ×8 at 0.0000 0.2714 0.6199
Sr ×4 at 0.0000 0.0000 0.0000
Cd ×8 at 0.0000 0.3682 0.0860
Sb ×8 at 0.0000 0.4949 0.1541
Sb ×4 at 0.0000 0.2935 0.2500
Sb ×8 at 0.0000 0.1493 0.0188
F ×4 at 0.5000 0.1554 0.2500
Volume 382.5 Å³ per formula unit, formation energy −17.70 eV per formula unit

K2CrCPO7
Space group P2_1/m (No. 11), 24 atoms in the conventional cell
Cell: a = 5.448 Å, b = 6.564 Å, c = 9.559 Å, β = 90.74 °
K ×4 at 0.7458 0.4719 0.2584
Cr ×2 at 0.2759 0.7500 0.1427
P ×2 at 0.2225 0.2500 0.0669
C ×2 at 0.2285 0.7500 0.3930
O ×2 at 0.7991 0.2500 0.4798
O ×2 at 0.4397 0.7500 0.3298
O ×2 at 0.0473 0.7500 0.3010
O ×4 at 0.2734 0.0591 0.1559
O ×2 at 0.6116 0.7500 0.0617
O ×2 at 0.9483 0.2500 0.0221
Volume 170.9 Å³ per formula unit, formation energy −27.08 eV per formula unit

Ba6La2Ga4O15
Space group Cc (No. 9), 108 atoms in the conventional cell
Cell: a = 11.856 Å, b = 20.318 Å, c = 7.050 Å, β = 90.56 °
Ba ×4 at 0.5009 0.5020 0.5152
Ba ×4 at 0.5009 0.1671 0.9926
Ba ×4 at 0.2805 0.2374 0.3428
Ba ×4 at 0.7425 0.0880 0.6867
Ba ×4 at 0.2630 0.0862 0.6765
Ba ×4 at 0.4966 0.3258 0.6744
La ×4 at 0.7176 0.2402 0.3447
La ×4 at 0.5024 0.0208 0.3476
Ga ×4 at 0.7322 0.0877 0.1855
Ga ×4 at 0.2702 0.0875 0.1721
Ga ×4 at 0.4960 0.3219 0.1798
Ga ×4 at 0.4986 0.1655 0.5373
O ×4 at 0.6269 0.1214 0.3603
O ×4 at 0.3797 0.1194 0.3497
O ×4 at 0.5058 0.2481 0.3460
O ×4 at 0.3664 0.9669 0.5400
O ×4 at 0.7640 0.8360 0.5618
O ×4 at 0.3744 0.6958 0.5213
O ×4 at 0.6384 0.9672 0.5466
O ×4 at 0.2293 0.8419 0.5233
O ×4 at 0.6296 0.6897 0.5590
O ×4 at 0.1518 0.9551 0.7792
O ×4 at 0.8543 0.9549 0.7810
O ×4 at 0.4788 0.5990 0.7982
O ×4 at 0.3799 0.2054 0.6846
O ×4 at 0.6195 0.2064 0.6681
O ×4 at 0.5003 0.0830 0.6781
Volume 424.6 Å³ per formula unit, formation energy −79.75 eV per formula unit